ErRh3Si2 polymorphs (computed, from a machine-learned potential, ±4 kJ/mol)

A) Imma, 92.3 Å³ per formula unit, energy above the lowest 0.0 kJ/mol; a = 7.087 Å, b = 9.499 Å, c = 5.487 Å
   Er (0.500, 0.250, 0.708): 12 Rh at 3.04–3.51 Å, 6 Si at 3.13–3.26 Å, 2 Er at 3.57 Å
   Si (0.500, 0.422, 0.194): 6 Rh at 2.38–2.43 Å, 1 Si at 2.59 Å, 3 Er at 3.13–3.26 Å
   Rh (0.214, 0.500, 0.000): 4 Si at 2.38–2.41 Å, 5 Rh at 2.75–3.03 Å, 4 Er at 3.04–3.51 Å
   Rh (0.750, 0.750, 0.750): 4 Si at 2.43 Å, 6 Rh at 2.75–3.54 Å, 4 Er at 3.07–3.46 Å
B) P6/mmm, 93.3 Å³ per formula unit, energy above the lowest 31.8 kJ/mol; a = 5.454 Å, c = 3.620 Å
   Er (0.000, 0.000, 0.000): 6 Si at 3.15 Å, 12 Rh at 3.27 Å, 2 Er at 3.62 Å
   Si (0.667, 0.333, 0.000): 6 Rh at 2.40 Å, 3 Er at 3.15 Å
   Rh (0.500, 0.000, 0.500): 4 Si at 2.40 Å, 4 Rh at 2.73 Å, 4 Er at 3.27 Å

---

Isostructural GErRh2, G = Gd, Tb, Dy and Lu, Fm-3m (No. 225) (±0.05 eV/atom)

GdErRh2: a 6.788 Å; volume per formula unit 78.2 Å³; G–Rh distance 2.94 Å; formation energy from the elements -0.830 eV/atom. TbErRh2: a 6.764 Å; volume per formula unit 77.4 Å³; G–Rh distance 2.93 Å; formation energy from the elements -0.866 eV/atom. DyErRh2: a 6.743 Å; volume per formula unit 76.6 Å³; G–Rh distance 2.92 Å; formation energy from the elements -0.890 eV/atom. LuErRh2: a 6.680 Å; volume per formula unit 74.5 Å³; G–Rh distance 2.89 Å; formation energy from the elements -0.950 eV/atom.